# CdPbP14 polymorphs (calculated, from a machine-learned potential, ±2 kcal/mol)

A) Pnma, 345.3 Å³ per formula unit, relative energy 15.3 kcal/mol; a = 12.008 Å, b = 9.824 Å, c = 11.707 Å
   Cd: 4 P at 2.56–2.69 Å
   P: 2 to 3 P at 2.17–2.27 Å, 0 to 1 Pb at 2.71–2.96 Å, 0 to 1 Cd at 2.56–2.69 Å
   Pb: 4 P at 2.71–2.96 Å
B) Pnma, 338.0 Å³ per formula unit, relative energy 0.0 kcal/mol; a = 12.794 Å, b = 9.831 Å, c = 10.750 Å
   Cd: 4 P at 2.53–2.64 Å
   P: 2 to 3 P at 2.18–2.28 Å, 0 to 1 Cd at 2.53–2.64 Å, 0 to 1 Pb at 2.75–2.98 Å
   Pb: 4 P at 2.75–2.98 Å
C) P-1, 351.7 Å³ per formula unit, relative energy 35.3 kcal/mol; a = 9.763 Å, b = 10.886 Å, c = 13.614 Å, α = 89.8 °, β = 76.8 °, γ = 87.0 °
   Cd: 5 P at 2.57–3.02 Å
   P: 2 to 3 P at 2.17–2.35 Å, 0 to 1 Cd at 2.57–3.02 Å, 0 to 1 Pb at 2.73–3.16 Å
   Pb: 4 to 5 P at 2.73–3.16 Å